Crystal structures (computed, ±5 kJ/mol per atom)

NiBr2
Space group C2/m (No. 12), 6 atoms in the conventional cell
Cell: a = 6.305 Å, b = 3.641 Å, c = 6.061 Å, β = 90.43 °
Ni ×2 at 0.5000 0.0000 0.0000; neighbours 6 Br at 2.53 Å
Br ×4 at 0.8318 0.0000 0.7662; neighbours 3 Ni at 2.53 Å
Volume 69.6 Å³ per formula unit, formation energy -206 kJ/mol

LiFeF5
Space group P2_1/c (No. 14), 28 atoms in the conventional cell
Cell: a = 4.899 Å, b = 9.256 Å, c = 7.414 Å, β = 110.36 °
Li ×4 at 0.9789 0.0090 0.2782; neighbours 6 F at 1.99–2.23 Å
Fe ×4 at 0.6163 0.2428 0.8733; neighbours 6 F at 1.73–2.00 Å
F ×4 at 0.9144 0.1289 0.8919; neighbours 1 Fe at 1.77 Å, 1 Li at 1.99 Å
F ×4 at 0.3841 0.1039 0.7579; neighbours 1 Fe at 1.73 Å, 1 Li at 2.00 Å
F ×4 at 0.3176 0.1454 0.3490; neighbours 1 Fe at 1.75 Å, 1 Li at 2.00 Å
F ×4 at 0.8565 0.1144 0.4855; neighbours 1 Fe at 1.77 Å, 2 Li at 2.01–2.08 Å
F ×4 at 0.6469 0.1754 0.1315; neighbours 2 Fe at 1.97–2.00 Å, 1 Li at 2.23 Å
Volume 78.8 Å³ per formula unit, formation energy -1580 kJ/mol

Ni6O7
Space group P-1 (No. 2), 26 atoms in the conventional cell
Cell: a = 5.008 Å, b = 5.782 Å, c = 8.843 Å, α = 89.90 °, β = 83.66 °, γ = 73.17 °
Ni ×2 at 0.7863 0.4289 0.9284; neighbours 6 O at 2.03–2.13 Å
Ni ×2 at 0.7749 0.9312 0.9325; neighbours 6 O at 1.87–2.18 Å
Ni ×2 at 0.6451 0.2124 0.2159; neighbours 6 O at 2.01–2.08 Å
Ni ×1 at 0.5000 0.5000 0.5000; neighbours 6 O at 2.04–2.12 Å
Ni ×1 at 0.5000 0.0000 0.5000; neighbours 6 O at 2.03–2.11 Å
Ni ×2 at 0.0611 0.3628 0.3569; neighbours 6 O at 1.87–2.12 Å
Ni ×2 at 0.0762 0.8531 0.3517; neighbours 6 O at 2.02–2.12 Å
O ×2 at 0.9640 0.9070 0.1374; neighbours 5 Ni at 1.87–2.12 Å
O ×2 at 0.6703 0.4807 0.7102; neighbours 5 Ni at 1.87–2.12 Å
O ×2 at 0.6684 0.9331 0.7001; neighbours 5 Ni at 1.88–2.18 Å
O ×2 at 0.7934 0.1846 0.4272; neighbours 6 Ni at 1.96–2.12 Å
O ×2 at 0.8007 0.6668 0.4335; neighbours 5 Ni at 1.93–2.11 Å
O ×2 at 0.5068 0.2298 0.0107; neighbours 5 Ni at 1.93–2.13 Å
O ×2 at 0.0427 0.6382 0.8694; neighbours 5 Ni at 1.87–2.12 Å
Volume 121.7 Å³ per formula unit, formation energy -1414 kJ/mol

AuSiP
Space group R3m (No. 160), 9 atoms in the conventional cell
Cell: a = 3.461 Å, c = 17.183 Å
Si ×3 at 0.0000 0.0000 0.2717; neighbours 3 P at 2.25 Å, 1 Au at 2.32 Å
P ×3 at 0.6667 0.3333 0.3325; neighbours 3 Si at 2.25 Å, 1 Au at 2.36 Å
Au ×3 at 0.0000 0.0000 0.1364; neighbours 1 Si at 2.32 Å, 1 P at 2.36 Å
Volume 59.4 Å³ per formula unit, formation energy -38 kJ/mol

K2EuAuCl6
Space group P-1 (No. 2), 10 atoms in the conventional cell
Cell: a = 7.203 Å, b = 7.235 Å, c = 7.475 Å, α = 112.26 °, β = 103.88 °, γ = 108.93 °
K ×2 at 0.7168 0.4472 0.2318; neighbours 6 Cl at 3.01–3.25 Å
Eu ×1 at 0.0000 0.0000 0.0000; neighbours 6 Cl at 2.63–2.76 Å
Au ×1 at 0.5000 0.0000 0.5000; neighbours 2 Cl at 2.28 Å
Cl ×2 at 0.7443 0.5792 0.8863; neighbours 1 Eu at 2.65 Å, 2 K at 3.10–3.15 Å
Cl ×2 at 0.3751 0.9893 0.1836; neighbours 1 Au at 2.28 Å, 1 Eu at 2.76 Å, 2 K at 3.21–3.25 Å
Cl ×2 at 0.0637 0.8412 0.6524; neighbours 1 Eu at 2.63 Å, 2 K at 3.01–3.23 Å
Volume 310.4 Å³ per formula unit, formation energy -1788 kJ/mol

La11C11Cl7
Space group P2_1/c (No. 14), 116 atoms in the conventional cell
Cell: a = 7.726 Å, b = 46.810 Å, c = 6.915 Å, β = 104.67 °
La ×4 at 0.3868 0.4109 0.6297; neighbours 6 C at 2.64–2.80 Å, 3 Cl at 2.95–3.27 Å
La ×4 at 0.3823 0.0488 0.6262; neighbours 6 C at 2.63–2.82 Å, 3 Cl at 2.96–3.26 Å
La ×4 at 0.7688 0.4596 0.8614; neighbours 4 C at 2.46–2.74 Å, 4 Cl at 3.06–3.85 Å
La ×4 at 0.7029 0.3593 0.8786; neighbours 5 C at 2.44–2.96 Å, 3 Cl at 3.06–3.23 Å
La ×4 at 0.5590 0.2701 0.8899; neighbours 6 C at 2.64–2.81 Å, 3 Cl at 2.96–3.28 Å
La ×4 at 0.6831 0.8651 0.3644; neighbours 5 C at 2.45–2.77 Å, 3 Cl at 2.93–3.20 Å
La ×4 at 0.7732 0.4043 0.3683; neighbours 4 C at 2.44–2.75 Å, 4 Cl at 3.03–3.71 Å
La ×4 at 0.3672 0.8157 0.1152; neighbours 5 C at 2.45–2.78 Å, 3 Cl at 2.95–3.20 Å
La ×4 at 0.3068 0.4978 0.6268; neighbours 5 C at 2.44–2.91 Å, 3 Cl at 2.99–3.23 Å
La ×4 at 0.8270 0.7778 0.3474; neighbours 4 C at 2.45–2.75 Å, 4 Cl at 3.03–3.77 Å
La ×4 at 0.7532 0.8220 0.8568; neighbours 5 C at 2.44–2.95 Å, 3 Cl at 3.05–3.24 Å
C ×4 at 0.3848 0.9441 0.0260; neighbours 1 C at 1.35 Å, 5 La at 2.44–2.91 Å
C ×4 at 0.5014 0.6735 0.0175; neighbours 1 C at 1.35 Å, 5 La at 2.44–2.78 Å
C ×4 at 0.5058 0.0363 0.0229; neighbours 1 C at 1.35 Å, 5 La at 2.44–2.80 Å
C ×4 at 0.4412 0.5083 0.0291; neighbours 1 C at 1.33 Å, 5 La at 2.47–2.82 Å
C ×4 at 0.3781 0.5813 0.0239; neighbours 1 C at 1.34 Å, 5 La at 2.46–2.96 Å
C ×4 at 0.6192 0.8094 0.4597; neighbours 1 C at 1.35 Å, 5 La at 2.45–2.77 Å
C ×4 at 0.4524 0.3546 0.5383; neighbours 1 C at 1.34 Å, 5 La at 2.44–2.79 Å
C ×4 at 0.5691 0.3718 0.4803; neighbours 1 C at 1.34 Å, 5 La at 2.46–2.78 Å
C ×4 at 0.5162 0.1012 0.5265; neighbours 1 C at 1.34 Å, 5 La at 2.45–2.82 Å
C ×4 at 0.4314 0.2175 0.9941; neighbours 1 C at 1.34 Å, 5 La at 2.45–2.81 Å
C ×4 at 0.6760 0.7627 0.9567; neighbours 1 C at 1.34 Å, 5 La at 2.45–2.95 Å
Cl ×4 at 0.8349 0.2333 0.7876; neighbours 5 La at 2.95–3.77 Å
Cl ×4 at 0.1125 0.0867 0.7317; neighbours 5 La at 2.93–3.85 Å
Cl ×4 at 0.9524 0.9841 0.2640; neighbours 5 La at 3.00–3.26 Å
Cl ×4 at 0.0243 0.6600 0.7404; neighbours 6 La at 3.05–3.56 Å
Cl ×4 at 0.1099 0.0527 0.2285; neighbours 5 La at 2.95–3.71 Å
Cl ×4 at 0.9434 0.6246 0.2666; neighbours 5 La at 3.03–3.27 Å
Cl ×4 at 0.1085 0.6946 0.2140; neighbours 5 La at 3.02–3.28 Å
Volume 604.8 Å³ per formula unit, formation energy -3397 kJ/mol